Relaxed crystal structures (calculated, from a machine-learned potential, ±1.2 kcal/mol per atom)

### CaMg6CuO8
Space group P4/mmm (No. 123), 16 atoms in the conventional cell
Cell: a = 4.338 Å, c = 8.394 Å
Ca ×1 at 0.5000 0.5000 0.0000; neighbours 6 O at 2.17–2.25 Å
Mg ×1 at 0.0000 0.0000 0.0000; neighbours 6 O at 2.10–2.17 Å
Mg ×1 at 0.0000 0.0000 0.5000; neighbours 6 O at 2.10–2.17 Å
Mg ×4 at 0.5000 0.0000 0.2590; neighbours 6 O at 2.02–2.17 Å
Cu ×1 at 0.5000 0.5000 0.5000; neighbours 6 O at 1.95–2.17 Å
O ×2 at 0.5000 0.5000 0.2677; neighbours 1 Cu at 1.95 Å, 4 Mg at 2.17 Å, 1 Ca at 2.25 Å
O ×2 at 0.0000 0.0000 0.2503; neighbours 6 Mg at 2.10–2.17 Å
O ×2 at 0.5000 0.0000 0.0000; neighbours 2 Ca at 2.17 Å, 4 Mg at 2.17 Å
O ×2 at 0.5000 0.0000 0.5000; neighbours 4 Mg at 2.02–2.17 Å, 2 Cu at 2.17 Å
Volume 158.0 Å³ per formula unit, formation energy −1020 kcal/mol
Same arrangement of atoms: Mg6NiFeO8, KMg6CeO8, KMg6GaO8, Mg6CdVO8

### CaCu3Mn3RuO12
Space group R-3 (No. 148), 60 atoms in the conventional cell
Cell: a = 10.239 Å, c = 6.274 Å
Ca ×3 at 0.6667 0.3333 0.3333; neighbours 12 O at 2.55 Å
Mn ×9 at 0.1667 0.3333 0.8333; neighbours 6 O at 1.89–1.92 Å
Cu ×9 at 0.8333 0.6667 0.6667; neighbours 4 O at 1.93 Å
Ru ×3 at 0.0000 0.0000 0.5000; neighbours 6 O at 1.95 Å
O ×18 at 0.1639 0.1438 0.3186; neighbours 1 Mn at 1.89 Å, 1 Cu at 1.93 Å, 1 Ru at 1.95 Å, 1 Ca at 2.55 Å
O ×18 at 0.7074 0.5954 0.4150; neighbours 2 Mn at 1.92 Å, 1 Cu at 1.94 Å, 1 Ca at 2.55 Å
Volume 189.9 Å³ per formula unit, formation energy −742 kcal/mol
Same arrangement of atoms: NaCu3Ti3NbO12, Cu3NdFeTi3O12

### CaCu2Mo2O8
Space group P2_1/c (No. 14), 52 atoms in the conventional cell
Cell: a = 6.965 Å, b = 8.654 Å, c = 12.539 Å, β = 90.73 °
Ca ×4 at 0.1373 0.3411 0.0528; neighbours 6 O at 2.29–2.41 Å
Cu ×4 at 0.7490 0.2976 0.8665; neighbours 4 O at 1.91–2.44 Å
Cu ×4 at 0.3903 0.4696 0.5984; neighbours 4 O at 1.98–2.14 Å
Mo ×4 at 0.1123 0.0505 0.8571; neighbours 4 O at 1.76–1.80 Å
Mo ×4 at 0.6115 0.4268 0.1373; neighbours 4 O at 1.75–1.79 Å
O ×4 at 0.0126 0.2646 0.3902; neighbours 1 Mo at 1.80 Å, 1 Cu at 1.93 Å, 1 Ca at 2.39 Å
O ×4 at 0.6756 0.5338 0.5651; neighbours 1 Mo at 1.77 Å, 2 Cu at 2.09–2.11 Å
O ×4 at 0.1781 0.9329 0.4436; neighbours 1 Mo at 1.79 Å, 2 Ca at 2.34–2.41 Å
O ×4 at 0.0435 0.3975 0.6104; neighbours 1 Mo at 1.76 Å, 1 Ca at 2.29 Å
O ×4 at 0.4930 0.6027 0.1136; neighbours 1 Mo at 1.75 Å, 1 Cu at 1.91 Å
O ×4 at 0.3202 0.5901 0.7267; neighbours 1 Mo at 1.77 Å, 2 Cu at 1.98–2.19 Å
O ×4 at 0.8319 0.9591 0.2795; neighbours 1 Mo at 1.76 Å, 1 Ca at 2.35 Å, 1 Cu at 2.44 Å
O ×4 at 0.4561 0.2284 0.6034; neighbours 1 Mo at 1.77 Å, 1 Cu at 2.14 Å, 1 Ca at 2.38 Å
Volume 188.9 Å³ per formula unit, formation energy −572 kcal/mol

### Ca2CuN2
Space group C2/m (No. 12), 20 atoms in the conventional cell
Cell: a = 10.855 Å, b = 4.909 Å, c = 6.900 Å, β = 121.23 °
Ca ×4 at 0.3244 0.0000 0.4259; neighbours 5 N at 2.38–2.81 Å
Ca ×4 at 0.4587 0.5000 0.2389; neighbours 4 N at 2.33–2.49 Å
Cu ×4 at 0.1380 0.5000 0.1175; neighbours 3 N at 1.85–2.10 Å
N ×4 at 0.3181 0.5000 0.4033; neighbours 1 Cu at 1.93 Å, 5 Ca at 2.33–2.46 Å
N ×4 at 0.5253 0.0000 0.8052; neighbours 2 Cu at 1.85–2.10 Å, 4 Ca at 2.38–2.81 Å
Volume 78.6 Å³ per formula unit, formation energy −54 kcal/mol